Crystal structure (computed, from a machine-learned potential, ±3 kJ/mol per atom)

### Ho2FeAs2O
Space group Amm2 (No. 38), 12 atoms in the conventional cell
Cell: a = 3.672 Å, b = 4.103 Å, c = 16.415 Å
Ho ×2 at 0.0000 0.0000 0.4528; neighbours 2 O at 2.21 Å, 4 As at 3.06 Å, 2 Fe at 3.17 Å
Ho ×2 at 0.5000 0.0000 0.6554; neighbours 1 O at 2.09 Å, 5 As at 2.83–3.55 Å, 2 Fe at 3.08 Å
Fe ×2 at 0.5000 0.0000 0.2953; neighbours 4 As at 2.41–2.45 Å, 4 Ho at 3.08–3.17 Å
As ×2 at 0.0000 0.5000 0.6965; neighbours 2 Fe at 2.45 Å, 4 Ho at 2.83 Å
As ×2 at 0.5000 0.5000 0.3720; neighbours 2 Fe at 2.41 Å, 5 Ho at 3.06–3.55 Å
O ×2 at 0.5000 0.0000 0.5280; neighbours 3 Ho at 2.09–2.21 Å
Volume 123.7 Å³ per formula unit, formation energy −892 kJ/mol